## Relaxed crystal structures (calculated, ±0.05 eV/atom)

Li3Pb
Space group Fm-3m (No. 225), 16 atoms in the conventional cell
Cell: a = 6.580 Å
Li ×8 at 0.2500 0.7500 0.7500; neighbours 4 Li at 2.85 Å, 4 Pb at 2.85 Å
Li ×4 at 0.5000 0.0000 0.5000; neighbours 8 Li at 2.85 Å, 6 Pb at 3.29 Å
Pb ×4 at 0.5000 0.0000 0.0000; neighbours 14 Li at 2.85–3.29 Å
Volume 71.2 Å³ per formula unit, formation energy -0.376 eV/atom
Same arrangement of atoms: NpAu3, Na3Yb, CsCa3, Li3Cd

---

Li8Pb3
Space group C2/m (No. 12), 22 atoms in the conventional cell
Cell: a = 8.102 Å, b = 4.687 Å, c = 10.868 Å, β = 104.21 °
Li ×4 at 0.9112 0.0000 0.7342; neighbours 4 Pb at 2.80–2.87 Å, 4 Li at 2.85–2.87 Å
Li ×4 at 0.8205 0.0000 0.4617; neighbours 5 Li at 2.82–2.96 Å, 6 Pb at 2.92–3.31 Å
Li ×4 at 0.3618 0.0000 0.0854; neighbours 4 Li at 2.80–2.89 Å, 4 Pb at 2.85 Å
Li ×4 at 0.2728 0.0000 0.8193; neighbours 8 Li at 2.80–2.96 Å, 6 Pb at 3.27–3.31 Å
Pb ×4 at 0.5475 0.0000 0.6429; neighbours 13 Li at 2.86–3.31 Å, 1 Pb at 3.01 Å
Pb ×2 at 0.5000 0.5000 0.0000; neighbours 14 Li at 2.80–3.31 Å
Volume 200.0 Å³ per formula unit, formation energy -0.382 eV/atom

---

LiPb
Space group Pm-3m (No. 221), 2 atoms in the conventional cell
Cell: a = 3.491 Å
Li ×1 at 0.0000 0.0000 0.0000; neighbours 8 Pb at 3.02 Å
Pb ×1 at 0.5000 0.5000 0.5000; neighbours 8 Li at 3.02 Å, 6 Pb at 3.49 Å
Volume 42.5 Å³ per formula unit, formation energy -0.302 eV/atom
Same arrangement of atoms: SrHg, CaNi, SmIn, GdAg